## Polymorphs of RbMg6CoO8 (computed, machine-learned potential, ±7 meV/atom)

1) P4/mmm, 169.0 Å³ per formula unit, relative energy 0 meV/atom
   Rb: 6 O at 2.19–2.48 Å
   Mg: 6 O at 1.94–2.34 Å
   Co: 6 O at 2.19–2.21 Å
   O: 2 to 6 Mg at 1.94–2.34 Å, 0 to 2 Co at 2.19–2.21 Å, 0 to 2 Rb at 2.19–2.48 Å

2) P4/mmm, 170.0 Å³ per formula unit, relative energy 1 meV/atom
   Rb: 6 O at 2.21–2.45 Å
   Mg: 6 O at 2.07–2.28 Å
   Co: 6 O at 1.90–2.21 Å
   O: 0 to 2 Co at 1.90–2.21 Å, 4 to 6 Mg at 2.07–2.28 Å, 0 to 2 Rb at 2.21–2.45 Å

* * *

## Polymorphs of RbMg6Co (±5 kJ/mol)

A) Amm2, 241.0 Å³ per formula unit, relative energy 58.3 kJ/mol
   Rb: 12 Mg at 3.68–4.46 Å, 2 Co at 3.91 Å, 2 Rb at 4.73 Å
   Mg: 1 Co at 2.64 Å, 7 Mg at 2.91–3.28 Å, 2 Rb at 4.34 Å
   Mg: 6 Mg at 3.02–3.28 Å, 2 Co at 3.05 Å, 4 Rb at 4.46 Å
   Mg: 2 Co at 2.77 Å, 7 Mg at 2.82–3.29 Å, 1 Rb at 3.68 Å
   Mg: 6 Mg at 3.00–3.29 Å, 2 Rb at 3.71 Å
   Co: 8 Mg at 2.64–3.05 Å, 2 Rb at 3.91 Å
B) Pm, 218.5 Å³ per formula unit, relative energy 0.0 kJ/mol
   Rb: 1 Co at 3.34 Å, 15 Mg at 3.68–4.48 Å, 4 Rb at 4.75–5.38 Å
   Mg: 1 Co at 2.51 Å, 7 Mg at 2.98–3.15 Å, 2 Rb at 3.75–4.48 Å
   Mg: 2 Co at 2.57–2.86 Å, 7 Mg at 2.92–3.14 Å, 1 Rb at 3.68 Å
   Mg: 2 Co at 2.70 Å, 8 Mg at 2.88–3.52 Å, 2 Rb at 4.32 Å
   Mg: 6 Mg at 2.88–3.52 Å, 2 Co at 2.89 Å, 4 Rb at 3.97–4.13 Å
   Mg: 5 Mg at 2.98–3.36 Å, 4 Rb at 3.78–3.93 Å
   Mg: 9 Mg at 3.04–3.36 Å, 2 Rb at 4.15 Å
   Co: 7 Mg at 2.51–2.89 Å, 1 Rb at 3.34 Å

* * *

## Polymorphs of Rb4MgCo2O6 (±8 kJ/mol)

1) P1, 234.2 Å³ per formula unit, energy above the lowest 47.9 kJ/mol; a = 6.105 Å, b = 6.131 Å, c = 7.072 Å, α = 83.3 °, β = 73.8 °, γ = 67.1 °
   Rb: 5 to 7 O at 2.62–3.72 Å
   Mg: 4 O at 1.95–2.12 Å
   Co: 4 O at 1.77–2.04 Å
   O: 1 to 2 Co at 1.77–2.04 Å, 0 to 1 Mg at 1.95–2.12 Å, 3 to 5 Rb at 2.62–3.72 Å

2) P1, 251.9 Å³ per formula unit, energy above the lowest 0.0 kJ/mol; a = 6.134 Å, b = 7.003 Å, c = 7.115 Å, α = 117.8 °, β = 108.3 °, γ = 91.0 °
   Rb: 6 to 7 O at 2.65–3.68 Å
   Mg: 3 O at 1.88–1.91 Å
   Co: 4 O at 1.76–1.95 Å
   O: 1 to 2 Co at 1.76–1.95 Å, 4 to 5 Rb at 2.65–3.68 Å, 0 to 1 Mg at 1.88–1.91 Å

* * *

## Polymorphs of Rb6Co2O7 (±10 kJ/mol)

1) P-3, 382.4 Å³ per formula unit, relative energy 102.5 kJ/mol
   Rb: 5 O at 2.70–2.90 Å
   Rb: 4 O at 2.72–2.89 Å
   Co: 4 O at 1.79–1.88 Å
   Co: 4 O at 1.78–1.90 Å
   O: 1 Co at 1.78 Å, 4 Rb at 2.70–2.90 Å
   O: 1 Co at 1.79 Å, 4 Rb at 2.73–2.89 Å
   O: 2 Co at 1.88 Å, 3 Rb at 2.85 Å

2) P2_1/c, 299.6 Å³ per formula unit, relative energy 0.0 kJ/mol
   Rb: 7 O at 2.83–3.62 Å
   Rb: 7 O at 2.84–3.68 Å
   Rb: 6 O at 2.74–3.30 Å
   Co: 4 O at 1.78–1.85 Å
   O: 2 Co at 1.85 Å, 4 Rb at 2.90–2.98 Å
   O: 1 Co at 1.78 Å, 5 Rb at 2.76–3.04 Å
   O: 1 Co at 1.78 Å, 6 Rb at 2.74–3.68 Å
   O: 1 Co at 1.79 Å, 7 Rb at 2.88–3.62 Å

* * *

## Polymorphs of RbCrF3 (±3 kJ/mol)

A) P4/mmm, 73.5 Å³ per formula unit, energy above the lowest 3.4 kJ/mol; a = 4.286 Å, c = 4.000 Å
   Rb (0.000, 0.000, 0.500): 12 F at 2.93–3.03 Å
   Cr (0.500, 0.500, 0.000): 6 F at 2.00–2.14 Å
   F (0.500, 0.000, 0.000): 2 Cr at 2.14 Å, 4 Rb at 2.93 Å
   F (0.500, 0.500, 0.500): 2 Cr at 2.00 Å, 4 Rb at 3.03 Å
B) P4/mmm, 74.0 Å³ per formula unit, energy above the lowest 0.0 kJ/mol; a = 4.041 Å, c = 4.531 Å
   Rb (0.000, 0.000, 0.500): 12 F at 2.86–3.04 Å
   Cr (0.500, 0.500, 0.000): 6 F at 2.02–2.27 Å
   F (0.500, 0.500, 0.500): 2 Cr at 2.27 Å, 4 Rb at 2.86 Å
   F (0.500, 0.000, 0.000): 2 Cr at 2.02 Å, 4 Rb at 3.04 Å

* * *

## Crystal structures (±5 kJ/mol per atom)

### Rb2NaCrC6N6
Space group P2_1/c (No. 14), 32 atoms in the conventional cell
Cell: a = 7.237 Å, b = 7.836 Å, c = 12.646 Å, β = 123.39 °
Rb ×4 at 0.7166 0.5834 0.7465; neighbours 7 N at 2.98–3.64 Å
Na ×2 at 0.5000 0.0000 0.5000; neighbours 6 N at 2.47–2.48 Å
Cr ×2 at 0.0000 0.0000 0.0000; neighbours 6 C at 2.06 Å
C ×4 at 0.2714 0.1415 0.0396; neighbours 1 N at 1.17 Å, 1 Cr at 2.06 Å
C ×4 at 0.8135 0.2797 0.4522; neighbours 1 N at 1.17 Å, 1 Cr at 2.07 Å
C ×4 at 0.0957 0.0257 0.1856; neighbours 1 N at 1.17 Å, 1 Cr at 2.06 Å
N ×4 at 0.1543 0.0436 0.2912; neighbours 1 C at 1.17 Å, 1 Na at 2.47 Å, 2 Rb at 3.06–3.18 Å
N ×4 at 0.7017 0.1589 0.4234; neighbours 1 C at 1.17 Å, 1 Na at 2.48 Å, 2 Rb at 2.98–3.27 Å
N ×4 at 0.4252 0.2228 0.0642; neighbours 1 C at 1.17 Å, 1 Na at 2.48 Å, 3 Rb at 3.19–3.64 Å
Volume 299.4 Å³ per formula unit, formation energy −325 kJ/mol

### BaSrInBiO6
Space group F-43m (No. 216), 40 atoms in the conventional cell
Cell: a = 8.332 Å
Ba ×4 at 0.5000 0.0000 0.5000; neighbours 12 O at 2.95 Å
Sr ×4 at 0.0000 0.0000 0.5000; neighbours 12 O at 2.95 Å
In ×4 at 0.2500 0.2500 0.2500; neighbours 6 O at 2.11 Å
Bi ×4 at 0.2500 0.7500 0.2500; neighbours 6 O at 2.05 Å
O ×24 at 0.9965 0.2500 0.2500; neighbours 1 Bi at 2.05 Å, 1 In at 2.11 Å, 2 Ba at 2.95 Å, 2 Sr at 2.95 Å
Volume 144.6 Å³ per formula unit, formation energy −2079 kJ/mol
Same arrangement of atoms: CaDyMnSnO6, SrCaNdSbO6, CaNdFeSnO6, BaSrFeBiO6

### Na6La2Sc2Si3S3O24
Space group P1 (No. 1), 120 atoms in the conventional cell
Cell: a = 9.004 Å, b = 9.081 Å, c = 22.352 Å, α = 88.61 °, β = 88.73 °, γ = 60.97 °
Na: neighbours 5 to 8 O at 2.17–3.05 Å
La: neighbours 7 to 9 O at 2.24–3.24 Å
Sc: neighbours 6 O at 1.94–2.44 Å
Si: neighbours 4 O at 1.59–1.69 Å
S: neighbours 4 O at 1.44–1.51 Å
O: neighbours 0 to 1 Si at 1.59–1.69 Å, 0 to 1 Sc at 1.94–2.44 Å, 0 to 4 Na at 2.17–3.05 Å, 0 to 2 La at 2.24–3.24 Å, 0 to 1 S at 1.44–1.51 Å
Volume 532.5 Å³ per formula unit, formation energy −10517 kJ/mol

### K2SnH6O6
Space group R-3 (No. 148), 45 atoms in the conventional cell
Cell: a = 6.510 Å, c = 12.545 Å
K ×6 at 0.0000 0.0000 0.7116; neighbours 9 O at 2.75–2.98 Å
Sn ×3 at 0.6667 0.3333 0.3333; neighbours 6 O at 2.06 Å
H ×18 at 0.1096 0.7721 0.5296; neighbours 1 O at 0.97 Å
O ×18 at 0.2465 0.8727 0.5739; neighbours 1 H at 0.97 Å, 1 Sn at 2.06 Å, 3 K at 2.75–2.98 Å
Volume 153.5 Å³ per formula unit, formation energy −2212 kJ/mol
Same arrangement of atoms: K2PbH6O6

### Gd2Mo2C3
Space group C2/m (No. 12), 14 atoms in the conventional cell
Cell: a = 11.819 Å, b = 3.346 Å, c = 5.733 Å, β = 112.97 °
Gd ×4 at 0.1083 0.5000 0.8190; neighbours 5 C at 2.47–2.56 Å, 7 Mo at 3.19–3.52 Å, 8 Gd at 3.35–4.88 Å
Mo ×4 at 0.3426 0.5000 0.6745; neighbours 4 C at 2.06–2.15 Å, 4 Mo at 2.86–3.35 Å, 7 Gd at 3.19–3.52 Å
C ×2 at 0.0000 0.0000 0.0000; neighbours 2 Mo at 2.06 Å, 4 Gd at 2.56 Å
C ×4 at 0.2508 0.5000 0.2680; neighbours 3 Mo at 2.10–2.15 Å, 3 Gd at 2.47–2.54 Å
Volume 104.4 Å³ per formula unit, formation energy −248 kJ/mol

### ScIr3B
Space group Pm-3m (No. 221), 5 atoms in the conventional cell
Cell: a = 4.104 Å
Sc ×1 at 0.5000 0.5000 0.5000; neighbours 12 Ir at 2.90 Å, 6 Sc at 4.10 Å
B ×1 at 0.0000 0.0000 0.0000; neighbours 6 Ir at 2.05 Å
Ir ×3 at 0.5000 0.0000 0.0000; neighbours 2 B at 2.05 Å, 4 Sc at 2.90 Å, 8 Ir at 2.90 Å
Volume 69.1 Å³ per formula unit, formation energy −290 kJ/mol
Same arrangement of atoms: ScPt3C, HoRh3B

### Ca3Cu2NiP4O16
Space group P2_1 (No. 4), 52 atoms in the conventional cell
Cell: a = 8.781 Å, b = 4.874 Å, c = 14.739 Å, β = 94.18 °
Ca ×2 at 0.7111 0.9600 0.5141; neighbours 9 O at 2.29–3.00 Å
Ca ×2 at 0.7848 0.0259 0.9834; neighbours 8 O at 2.29–2.83 Å
Ca ×2 at 0.2536 0.5017 0.7497; neighbours 6 O at 2.29–2.43 Å
Cu ×2 at 0.2526 0.4892 0.2517; neighbours 4 O at 1.90–1.97 Å
Cu ×2 at 0.0725 0.9689 0.3701; neighbours 5 O at 1.90–2.18 Å
Ni ×2 at 0.4175 0.0366 0.1272; neighbours 5 O at 1.99–2.12 Å
P ×2 at 0.6274 0.5308 0.0935; neighbours 4 O at 1.50–1.56 Å
P ×2 at 0.8715 0.4858 0.4101; neighbours 4 O at 1.51–1.55 Å
P ×2 at 0.9048 0.4735 0.8439; neighbours 4 O at 1.50–1.57 Å
P ×2 at 0.5955 0.5080 0.6549; neighbours 4 O at 1.50–1.58 Å
O ×2 at 0.4629 0.4250 0.0979; neighbours 1 P at 1.54 Å, 1 Ni at 1.99 Å, 1 Ca at 2.46 Å
O ×2 at 0.0370 0.5742 0.3965; neighbours 1 P at 1.54 Å, 1 Cu at 1.99 Å, 1 Ca at 2.55 Å
O ×2 at 0.0005 0.3992 0.9289; neighbours 1 P at 1.50 Å, 2 Ca at 2.29–2.79 Å
O ×2 at 0.5069 0.5962 0.5686; neighbours 1 P at 1.50 Å, 2 Ca at 2.29–2.69 Å
O ×2 at 0.1428 0.6757 0.6091; neighbours 1 P at 1.54 Å, 1 Cu at 2.18 Å, 2 Ca at 2.38–2.53 Å
O ×2 at 0.3766 0.3488 0.8936; neighbours 1 P at 1.56 Å, 1 Ni at 2.07 Å, 2 Ca at 2.43–2.53 Å
O ×2 at 0.7617 0.2791 0.8354; neighbours 1 P at 1.57 Å, 1 Cu at 1.91 Å, 1 Ni at 2.12 Å, 1 Ca at 2.50 Å
O ×2 at 0.7442 0.6899 0.6652; neighbours 1 P at 1.58 Å, 2 Cu at 1.90–2.04 Å, 1 Ca at 2.59 Å
O ×2 at 0.7384 0.3964 0.1622; neighbours 1 P at 1.50 Å, 1 Ca at 2.32 Å
O ×2 at 0.7540 0.6545 0.3553; neighbours 1 P at 1.51 Å, 2 Ca at 2.29–2.82 Å
O ×2 at 0.6824 0.4776 0.9973; neighbours 1 P at 1.55 Å, 1 Ni at 2.00 Å, 2 Ca at 2.39–2.83 Å
O ×2 at 0.8366 0.5314 0.5108; neighbours 1 P at 1.55 Å, 1 Cu at 1.90 Å, 2 Ca at 2.36–3.00 Å
O ×2 at 0.8311 0.7614 0.8505; neighbours 1 P at 1.55 Å, 1 Cu at 1.97 Å, 1 Ca at 2.40 Å
O ×2 at 0.6512 0.2083 0.6493; neighbours 1 P at 1.54 Å, 1 Cu at 1.95 Å, 1 Ca at 2.42 Å
O ×2 at 0.4893 0.0581 0.2599; neighbours 1 P at 1.53 Å, 1 Ni at 2.01 Å, 1 Ca at 2.29 Å
O ×2 at 0.0066 0.9439 0.2409; neighbours 1 P at 1.53 Å, 1 Cu at 1.95 Å, 1 Ca at 2.32 Å
Volume 314.6 Å³ per formula unit, formation energy −6496 kJ/mol

### ZnMo2O5
Space group Pmmn (No. 59), 16 atoms in the conventional cell, origin choice 2
Cell: a = 3.801 Å, b = 11.265 Å, c = 6.858 Å
Zn ×2 at 0.2500 0.7500 0.3697
Mo ×4 at 0.7500 0.5852 0.8703; neighbours 5 O at 1.66–2.05 Å
O ×2 at 0.2500 0.2500 0.1117; neighbours 2 Mo at 1.86 Å
O ×4 at 0.2500 0.5661 0.9646; neighbours 3 Mo at 2.02–2.05 Å
O ×4 at 0.7500 0.9474 0.6340; neighbours 1 Mo at 1.66 Å
Volume 146.8 Å³ per formula unit, formation energy −1137 kJ/mol

* * *

## Polymorphs of RbLiCrO4 (±7 meV/atom)

A) P31c, 112.9 Å³ per formula unit, energy above the lowest 0 meV/atom; a = 5.338 Å, c = 9.147 Å
   Rb (0.000, 0.000, 0.493): 9 O at 2.93–3.09 Å
   Li (0.667, 0.333, 0.681): 4 O at 1.91–1.93 Å
   Cr (0.333, 0.667, 0.792): 4 O at 1.65 Å
   O (0.622, 0.963, 0.734): 1 Cr at 1.65 Å, 1 Li at 1.93 Å, 2 Rb at 2.93–3.05 Å
   O (0.667, 0.333, 0.472): 1 Cr at 1.65 Å, 1 Li at 1.91 Å, 3 Rb at 3.09 Å
B) P6_3, 112.8 Å³ per formula unit, energy above the lowest 0 meV/atom; a = 5.333 Å, c = 9.158 Å
   Rb (0.000, 0.000, 0.495): 9 O at 2.93–3.09 Å
   Li (0.667, 0.333, 0.682): 4 O at 1.91 Å
   Cr (0.333, 0.667, 0.793): 4 O at 1.65 Å
   O (0.659, 0.036, 0.236): 1 Cr at 1.65 Å, 1 Li at 1.93 Å, 2 Rb at 2.93–3.06 Å
   O (0.667, 0.333, 0.473): 1 Cr at 1.65 Å, 1 Li at 1.91 Å, 3 Rb at 3.09 Å

* * *

## Polymorphs of Rb2Cr2O7 (±1.7 kcal/mol)

1) P2_1/c, 193.8 Å³ per formula unit, relative energy 0.0 kcal/mol; a = 7.580 Å, b = 7.533 Å, c = 15.018 Å, β = 115.3 °
   Rb: 9 to 10 O at 2.83–3.72 Å
   Cr: 4 O at 1.61–1.79 Å
   O: 1 to 2 Cr at 1.61–1.79 Å, 1 to 4 Rb at 2.83–3.72 Å
2) C2/c, 188.5 Å³ per formula unit, relative energy 0.0 kcal/mol; a = 13.175 Å, b = 7.463 Å, c = 7.673 Å, β = 92.2 °
   Rb: 10 O at 2.86–3.62 Å
   Cr: 4 O at 1.61–1.79 Å
   O: 1 to 2 Cr at 1.61–1.79 Å, 2 to 3 Rb at 2.86–3.62 Å
3) P-1, 191.1 Å³ per formula unit, relative energy 0.2 kcal/mol; a = 7.548 Å, b = 7.654 Å, c = 13.398 Å, α = 81.6 °, β = 88.2 °, γ = 86.9 °
   Rb: 8 to 10 O at 2.82–3.67 Å
   Cr: 4 O at 1.61–1.79 Å
   O: 1 to 2 Cr at 1.61–1.79 Å, 1 to 3 Rb at 2.82–3.67 Å
4) P-1, 187.2 Å³ per formula unit, relative energy 0.0 kcal/mol; a = 7.326 Å, b = 7.454 Å, c = 7.789 Å, α = 111.0 °, β = 90.3 °, γ = 108.0 °
   Rb: 11 O at 2.82–3.68 Å
   Cr: 4 O at 1.61–1.79 Å
   O: 1 to 2 Cr at 1.61–1.79 Å, 2 to 4 Rb at 2.82–3.68 Å